Isostructural Y2M3Al9, M = Co, Rh and Ir, Cmcm (No. 63) (calculated, machine-learned potential, ±0.05 eV per atom)

compound  a (Å)   b (Å)  c (Å)  volume per formula unit (Å³)  M–Al distance (Å)  formation energy from the elements (eV per formula unit)
Y2Co3Al9  12.680  7.434  9.298  219.1                         2.47               -8.10
Y2Rh3Al9  12.904  7.552  9.422  229.5                         2.53               -12.19
Y2Ir3Al9  12.925  7.543  9.411  229.4                         2.53               -12.56

* * *

Isostructural Y3X, X = Co, Rh and Ir, Pnma (No. 62) (±1.2 kcal/mol per atom)

compound,a (Å),b (Å),c (Å),X–Y distance (Å),energy of formation (kcal/mol)
Y3Co,7.016,9.336,6.350,2.67,-12
Y3Rh,7.170,9.357,6.362,2.75,-45
Y3Ir,7.274,9.140,6.399,2.75,-49

* * *

Isostructural YZSn, Z = Cu, Ag and Au, P6_3mc (No. 186)

| compound | a (Å) | c (Å) | volume per formula unit (Å³) | Z–Sn distance (Å) | energy of formation (kcal/mol) |
| --- | --- | --- | --- | --- | --- |
| YCuSn | 4.486 | 7.226 | 63.0 | 2.67 | −51 |
| YAgSn | 4.657 | 7.335 | 68.9 | 2.77 | −49 |
| YAuSn | 4.613 | 7.346 | 67.7 | 2.76 | −64 |

* * *

Isostructural YX, X = As, Sb and Bi, Fm-3m (No. 225)

| compound | a (Å) | volume per formula unit (Å³) | formation energy (kcal/mol) |
| --- | --- | --- | --- |
| YAs | 5.782 | 48.3 | -83 |
| YSb | 6.137 | 57.8 | -64 |
| YBi | 6.232 | 60.5 | -53 |

* * *

Isostructural YTO, T = Cl, Br and I, R-3m (No. 166) (±0.03 eV per atom)

- YClO: a 3.776 Å, c 27.895 Å, volume per formula unit 57.4 Å³, T–Y distance 2.78 Å, formation energy from the elements -10.56 eV per formula unit
- YBrO: a 3.807 Å, c 29.651 Å, volume per formula unit 62.0 Å³, T–Y distance 2.91 Å, formation energy from the elements -9.89 eV per formula unit
- YIO: a 3.887 Å, c 31.870 Å, volume per formula unit 69.5 Å³, T–Y distance 3.11 Å, formation energy from the elements -9.01 eV per formula unit

* * *

Isostructural YMGe, M = Co, Rh and Ir, Pnma (No. 62) (±0.05 eV per atom)

compound,a (Å),b (Å),c (Å),energy of formation (eV per formula unit)
YCoGe,6.864,4.191,7.277,−2.28
YRhGe,6.871,4.264,7.512,−3.17
YIrGe,6.812,4.248,7.595,−3.00